# Crystal structure (computed, from a machine-learned potential, ±3 kJ/mol per atom)

Rb4MgW2O8
Space group Cm (No. 8), 30 atoms in the conventional cell
Cell: a = 12.662 Å, b = 6.135 Å, c = 10.323 Å, β = 111.03 °
Rb ×2 at 0.3414 0.5000 0.2091
Rb ×2 at 0.1662 0.0000 0.8023
Rb ×2 at 0.4996 0.0000 0.8251
Rb ×2 at 0.0006 0.5000 0.1858
Mg ×2 at 0.2436 0.0000 0.4652
W ×2 at 0.1630 0.0000 0.1569
W ×2 at 0.3415 0.5000 0.8622
O ×4 at 0.1402 0.7592 0.0567
O ×4 at 0.3668 0.2635 0.9704
O ×2 at 0.1966 0.5000 0.7529
O ×2 at 0.3047 0.0000 0.2849
O ×2 at 0.0850 0.0000 0.2732
O ×2 at 0.4359 0.5000 0.7698
Volume 374.3 Å³ per formula unit, formation energy -2951 kJ/mol